# Crystal structures (computed, ±0.05 eV/atom)

### V2N2S
Space group P-3m1 (No. 164), 5 atoms in the conventional cell
Cell: a = 3.315 Å, c = 5.866 Å
V ×2 at 0.6667 0.3333 0.6888
S ×1 at 0.0000 0.0000 0.0000
N ×2 at 0.6667 0.3333 0.3535
Volume 55.8 Å³ per formula unit, formation energy -0.698 eV/atom
Same arrangement of atoms: Er2SeO2, U2N2Se, Y2SeO2, Y2ClO2

### Pb3Y2N4
Space group C2/c (No. 15), 36 atoms in the conventional cell
Cell: a = 10.928 Å, b = 9.794 Å, c = 7.204 Å, β = 99.57 °
Y ×8 at 0.7668 0.4136 0.0572
Pb ×8 at 0.0969 0.7869 0.6032
Pb ×4 at 0.0000 0.5890 0.2500
N ×8 at 0.1114 0.7751 0.9297
N ×8 at 0.8567 0.4489 0.3673
Volume 190.1 Å³ per formula unit, formation energy -0.259 eV/atom

### NiSn
Space group Pbam (No. 55), 32 atoms in the conventional cell
Cell: a = 5.167 Å, b = 24.509 Å, c = 4.095 Å
Ni ×4 at 0.2290 0.3954 0.5000
Ni ×4 at 0.7324 0.2543 0.0000
Ni ×4 at 0.4921 0.6441 0.0000
Ni ×2 at 0.5000 0.5000 0.5000
Ni ×2 at 0.5000 0.0000 0.5000
Sn ×4 at 0.7574 0.0380 0.0000
Sn ×4 at 0.7694 0.9092 0.5000
Sn ×4 at 0.4885 0.8403 0.0000
Sn ×4 at 0.4655 0.2883 0.5000
Volume 32.4 Å³ per formula unit, formation energy -0.314 eV/atom

### MgCr2Sb2P4O16
Space group P-1 (No. 2), 25 atoms in the conventional cell
Cell: a = 4.773 Å, b = 6.424 Å, c = 11.007 Å, α = 83.87 °, β = 89.07 °, γ = 89.25 °
Mg ×1 at 0.5000 0.0000 0.5000
Cr ×2 at 0.4038 0.2104 0.1921
Sb ×2 at 0.9895 0.6677 0.2785
P ×2 at 0.4449 0.7420 0.1032
P ×2 at 0.9029 0.1888 0.3693
O ×2 at 0.5988 0.2285 0.0309
O ×2 at 0.7602 0.7380 0.1305
O ×2 at 0.2874 0.9042 0.1754
O ×2 at 0.3018 0.5386 0.1669
O ×2 at 0.7600 0.9846 0.3414
O ×2 at 0.8160 0.3595 0.2652
O ×2 at 0.2257 0.1763 0.3660
O ×2 at 0.2191 0.7643 0.5085
Volume 335.5 Å³ per formula unit, formation energy -2.276 eV/atom